Numbers of O neighbours of Si, 41021 sites with O alone (computed, machine-learned potential)

neighbours  share
4           99%
other       1%

---

Median bond lengths in relaxed crystals

bond,neighbours,"average length, median (Å)","average length, middle 80% (Å)",crystals,example
Si(II)–O,3,1.75,1.69–1.77,5,Mg3SiO4
Sn(II)–O,3,2.12,2.04–2.17,52,Li14Sn9P16O56
Pb(II)–O,3,2.18,2.16–2.28,23,Ca2Pb3Si3O11

---

| bond | neighbours | average length, median (Å) | average length, middle 80% (Å) | crystals | example |
| --- | --- | --- | --- | --- | --- |
| Si(IV)–O | 6 | 1.79 | 1.75–1.81 | 26 | Ga4SiO8 |
| Ge(IV)–O | 6 | 1.88 | 1.85–1.92 | 161 | Na4CaGe3P6O24 |
| Sn(IV)–O | 6 | 2.03 | 2.01–2.08 | 269 | Na2ZrSnSiP2O12 |
| Pb(IV)–O | 6 | 2.16 | 2.13–2.23 | 31 | Li8PbO6 |

---

Reactions of solids, 0 K

SiO2 + Tm2O3 ⟶ Tm2SiO5   −0.64 ± 0.13 eV
K2Se + 3 ZnSe ⟶ K2Zn3Se4   −0.53 ± 0.3 eV
3 Rb2O + Er2O3 ⟶ 2 Rb3ErO3   −0.69 ± 0.2 eV
Si3N4 + CeN ⟶ CeSi3N5   −0.74 ± 0.3 eV
3 CsBr + ZnBr2 ⟶ Cs3ZnBr5   −0.57 ± 0.07 eV
LaN + NdN ⟶ LaNdN2   0.06 ± 0.14 eV
CuF2 + 2 CsF ⟶ Cs2CuF4   −0.72 ± 0.05 eV
4 MoO3 + Gd2O3 ⟶ Gd2Mo4O15   −2.10 ± 0.3 eV

---

Mixtures of solids and their lowest-energy products at 0 K

SiO2 + Al2O3 → Al2SiO5   -6 ± 13 kJ/mol
InI3 + 2 Rh → RhI3 + RhIn   -12 ± 11 kJ/mol
EuSe + W: no products of lower energy found
CrN + EuN: no products of lower energy found
2 NiO + U → 2 Ni + UO2   -616 ± 10 kJ/mol
RhF3 + PtF4: no products of lower energy found

---

Relaxed crystal structure (±0.03 eV/atom)

### SiO2
Space group C2/m (No. 12), 96 atoms in the conventional cell
Cell: a = 18.610 Å, b = 13.523 Å, c = 7.583 Å, β = 101.10 °
Si ×8 at 0.8369 0.2047 0.2334; neighbours 4 O at 1.61 Å
Si ×8 at 0.7461 0.3863 0.1190; neighbours 4 O at 1.60 Å
Si ×8 at 0.0154 0.1121 0.8004; neighbours 4 O at 1.60–1.62 Å
Si ×8 at 0.3554 0.6147 0.6025; neighbours 4 O at 1.60 Å
O ×8 at 0.3165 0.6410 0.7683; neighbours 2 Si at 1.61 Å
O ×8 at 0.0781 0.1875 0.7712; neighbours 2 Si at 1.60 Å
O ×8 at 0.7136 0.3667 0.9096; neighbours 2 Si at 1.61 Å
O ×8 at 0.8170 0.3184 0.1855; neighbours 2 Si at 1.61 Å
O ×4 at 0.3422 0.5000 0.5506; neighbours 2 Si at 1.61 Å
O ×4 at 0.0000 0.8770 0.0000; neighbours 2 Si at 1.60 Å
O ×8 at 0.8219 0.8192 0.4309; neighbours 2 Si at 1.60 Å
O ×8 at 0.9418 0.8633 0.6585; neighbours 2 Si at 1.61 Å
O ×4 at 0.5414 0.5000 0.7712; neighbours 2 Si at 1.62 Å
O ×4 at 0.7698 0.5000 0.1479; neighbours 2 Si at 1.60 Å
Volume 58.5 Å³ per formula unit, formation energy -3.153 eV/atom

---

Relaxed crystal structure (±0.7 kcal/mol per atom)

SiO2
Space group Cmcm (No. 63), 144 atoms in the conventional cell
Cell: a = 13.590 Å, b = 12.577 Å, c = 18.349 Å
Si ×16 at 0.8862 0.5365 0.1657; neighbours 4 O at 1.60 Å
Si ×16 at 0.3859 0.7709 0.9387; neighbours 4 O at 1.60 Å
Si ×16 at 0.2289 0.4038 0.0528; neighbours 4 O at 1.60 Å
O ×8 at 0.5000 0.0030 0.1567; neighbours 2 Si at 1.61 Å
O ×8 at 0.8565 0.5419 0.2500; neighbours 2 Si at 1.60 Å
O ×16 at 0.3686 0.1518 0.1300; neighbours 2 Si at 1.61 Å
O ×16 at 0.8191 0.4492 0.1262; neighbours 2 Si at 1.60 Å
O ×16 at 0.3506 0.8293 0.0123; neighbours 2 Si at 1.61 Å
O ×8 at 0.5000 0.7414 0.9463; neighbours 2 Si at 1.60 Å
O ×16 at 0.3249 0.6635 0.9263; neighbours 2 Si at 1.60 Å
O ×8 at 0.2606 0.5000 0.0000; neighbours 2 Si at 1.61 Å
Volume 65.3 Å³ per formula unit, formation energy -218 kcal/mol

---

Relaxed crystal structures (±1.2 kcal/mol per atom)

### SiO2
Space group Pnnm (No. 58), 108 atoms in the conventional cell
Cell: a = 7.393 Å, b = 14.058 Å, c = 18.604 Å
Si ×8; neighbours 4 O at 1.60 Å
Si ×8; neighbours 4 O at 1.60 Å
Si ×4; neighbours 4 O at 1.60 Å
Si ×8; neighbours 4 O at 1.60 Å
Si ×8; neighbours 4 O at 1.59 Å
O ×8; neighbours 2 Si at 1.60 Å
O ×8; neighbours 2 Si at 1.60 Å
O ×8; neighbours 2 Si at 1.59 Å
O ×8; neighbours 2 Si at 1.61 Å
O ×8; neighbours 2 Si at 1.60 Å
O ×4; neighbours 2 Si at 1.60 Å
O ×8; neighbours 2 Si at 1.60 Å
O ×8; neighbours 2 Si at 1.61 Å
O ×4; neighbours 2 Si at 1.60 Å
O ×8; neighbours 2 Si at 1.61 Å
Volume 53.7 Å³ per formula unit, formation energy -218 kcal/mol

### Sn6NbOF15
Space group Cc (No. 9), 92 atoms in the conventional cell
Cell: a = 18.488 Å, b = 7.800 Å, c = 10.869 Å, β = 90.32 °
Nb ×4; neighbours 1 O at 1.75 Å, 5 F at 1.93–2.10 Å
Sn ×4; neighbours 4 F at 2.04–2.77 Å
Sn ×4; neighbours 3 F at 2.05–2.16 Å, 1 O at 2.85 Å
Sn ×4; neighbours 4 F at 2.12–2.32 Å
Sn ×4; neighbours 4 F at 2.12–2.30 Å
Sn ×4; neighbours 5 F at 2.06–2.73 Å
Sn ×4; neighbours 5 F at 2.07–2.81 Å, 1 O at 2.47 Å
O ×4; neighbours 1 Nb at 1.75 Å, 2 Sn at 2.47–2.85 Å
F ×4; neighbours 2 Sn at 2.15 Å
F ×4; neighbours 2 Sn at 2.14 Å
F ×4; neighbours 1 Nb at 1.94 Å, 1 Sn at 2.73 Å
F ×4; neighbours 1 Nb at 1.94 Å, 1 Sn at 2.67 Å
F ×4; neighbours 2 Sn at 2.13–2.16 Å
F ×4; neighbours 2 Sn at 2.15 Å
F ×4; neighbours 2 Sn at 2.06–2.32 Å
F ×4; neighbours 2 Sn at 2.07–2.30 Å
F ×4; neighbours 1 Nb at 1.93 Å
F ×4; neighbours 1 Nb at 1.93 Å, 1 Sn at 2.81 Å
F ×4; neighbours 2 Sn at 2.05–2.30 Å
F ×4; neighbours 2 Sn at 2.04–2.30 Å
F ×4; neighbours 2 Sn at 2.12–2.18 Å
F ×4; neighbours 2 Sn at 2.12–2.18 Å
F ×4; neighbours 1 Nb at 2.10 Å, 2 Sn at 2.39–2.77 Å
Volume 391.8 Å³ per formula unit, formation energy -1345 kcal/mol

### Ag4Hg3Sn2Se9
Space group P1 (No. 1), 18 atoms in the conventional cell
Cell: a = 7.278 Å, b = 7.337 Å, c = 10.341 Å, α = 89.30 °, β = 87.33 °, γ = 60.61 °
Ag ×1; neighbours 4 Se at 2.59–2.76 Å
Ag ×1; neighbours 4 Se at 2.65–2.70 Å
Ag ×1; neighbours 4 Se at 2.57–2.81 Å
Ag ×1; neighbours 4 Se at 2.60–2.82 Å
Sn ×1; neighbours 4 Se at 2.51–2.59 Å
Sn ×1; neighbours 4 Se at 2.51–2.62 Å
Hg ×1; neighbours 4 Se at 2.56–2.76 Å
Hg ×1; neighbours 4 Se at 2.50–2.92 Å
Hg ×1; neighbours 4 Se at 2.47–3.39 Å
Se ×1; neighbours 1 Sn at 2.51 Å, 3 Ag at 2.60–2.62 Å
Se ×1; neighbours 2 Sn at 2.59–2.62 Å, 1 Ag at 2.68 Å, 1 Hg at 3.39 Å
Se ×1; neighbours 1 Sn at 2.53 Å, 1 Ag at 2.63 Å, 2 Hg at 2.76–2.80 Å
Se ×1; neighbours 3 Hg at 2.47–2.69 Å, 1 Ag at 2.76 Å
Se ×1; neighbours 1 Hg at 2.50 Å, 1 Sn at 2.56 Å, 2 Ag at 2.65–2.82 Å
Se ×1; neighbours 1 Sn at 2.52 Å, 2 Ag at 2.61 Å, 1 Hg at 2.92 Å
Se ×1; neighbours 1 Sn at 2.54 Å, 1 Hg at 2.59 Å, 2 Ag at 2.61–2.81 Å
Se ×1; neighbours 2 Hg at 2.50–2.56 Å, 2 Ag at 2.59–2.70 Å
Se ×1; neighbours 1 Sn at 2.51 Å, 2 Ag at 2.57–2.68 Å, 1 Hg at 2.84 Å
Volume 480.5 Å³ per formula unit, formation energy -114 kcal/mol

### PrNi9In2
Space group P4/mbm (No. 127), 24 atoms in the conventional cell
Cell: a = 8.234 Å, c = 4.821 Å
Pr ×2; neighbours 16 Ni at 3.01–3.26 Å, 4 In at 3.26 Å, 2 Pr at 4.82 Å
In ×4; neighbours 12 Ni at 2.62–2.82 Å, 1 In at 2.89 Å, 2 Pr at 3.26 Å
Ni ×2; neighbours 8 Ni at 2.38–2.46 Å, 4 In at 2.81 Å
Ni ×8; neighbours 8 Ni at 2.46–2.62 Å, 2 In at 2.82 Å, 2 Pr at 3.01 Å
Ni ×8; neighbours 7 Ni at 2.38–2.52 Å, 3 In at 2.62–2.78 Å, 2 Pr at 3.26 Å
Volume 163.4 Å³ per formula unit, formation energy -71 kcal/mol
Same arrangement of atoms: NdCu9In2, DyNi9In2, HoNi9In2, CeNi9In2

---

LSiO3 in Pm-3m (No. 221): L = Sm, Eu, Tb and Ho (±3 kJ/mol per atom)

{"compound": "SmSiO3", "a (Å)": "3.650", "L–O distance (Å)": "2.58", "formation energy from the elements (kJ/mol)": "-1481"}
{"compound": "EuSiO3", "a (Å)": "3.643", "L–O distance (Å)": "2.58", "formation energy from the elements (kJ/mol)": "-1507"}
{"compound": "TbSiO3", "a (Å)": "3.644", "L–O distance (Å)": "2.58", "formation energy from the elements (kJ/mol)": "-1344"}
{"compound": "HoSiO3", "a (Å)": "3.613", "L–O distance (Å)": "2.56", "formation energy from the elements (kJ/mol)": "-1387"}

---

Relaxed crystal structures (±1.2 kcal/mol per atom)

SiO2
Space group P4/nmm (No. 129), 72 atoms in the conventional cell
Cell: a = 13.580 Å, c = 7.611 Å
Si ×16; neighbours 4 O at 1.60 Å
Si ×8; neighbours 4 O at 1.60 Å
O ×8; neighbours 2 Si at 1.60 Å
O ×16; neighbours 2 Si at 1.60 Å
O ×8; neighbours 2 Si at 1.61 Å
O ×8; neighbours 2 Si at 1.60 Å
O ×8; neighbours 2 Si at 1.61 Å
Volume 58.5 Å³ per formula unit, formation energy -218 kcal/mol

Lu5Ga3
Space group C2/m (No. 12), 32 atoms in the conventional cell
Cell: a = 8.384 Å, b = 14.457 Å, c = 6.269 Å, β = 91.27 °
Lu ×8; neighbours 5 Ga at 2.97–3.66 Å, 10 Lu at 3.45–3.94 Å
Lu ×4; neighbours 4 Ga at 2.95–3.05 Å, 10 Lu at 3.47–3.79 Å
Lu ×4; neighbours 6 Ga at 2.93–3.09 Å, 9 Lu at 3.18–4.26 Å
Lu ×4; neighbours 6 Ga at 2.93–3.12 Å, 10 Lu at 3.18–4.60 Å
Ga ×8; neighbours 9 Lu at 2.93–3.66 Å
Ga ×4; neighbours 1 Ga at 2.83 Å, 8 Lu at 2.97–3.05 Å
Volume 189.9 Å³ per formula unit, formation energy -104 kcal/mol

KCe5S8
Space group I-4 (No. 82), 28 atoms in the conventional cell
Cell: a = 8.661 Å, c = 8.583 Å
K ×2; neighbours 8 S at 3.01–3.16 Å
Ce ×8; neighbours 8 S at 2.84–3.16 Å
Ce ×2; neighbours 8 S at 2.88–3.03 Å
S ×8; neighbours 5 Ce at 2.84–3.16 Å, 1 K at 3.16 Å
S ×8; neighbours 5 Ce at 2.87–3.05 Å, 1 K at 3.01 Å
Volume 321.9 Å³ per formula unit, formation energy -766 kcal/mol
Same arrangement of atoms: AgSm5Se8, AgGd5S8, AgCe5S8, TlLa5Se8